## Crystal structure (computed, ±0.03 eV per atom)

ZnZr3SiS5O24
Space group P1 (No. 1), 102 atoms in the conventional cell
Cell: a = 8.731 Å, b = 8.751 Å, c = 22.636 Å, α = 89.44 °, β = 89.54 °, γ = 60.20 °
Zr: neighbours 6 O at 1.88–2.25 Å
Zn: neighbours 6 O at 1.88–2.26 Å
Si: neighbours 4 O at 1.55–1.66 Å
S: neighbours 4 O at 1.42–1.50 Å
O: neighbours 0 to 1 S at 1.42–1.50 Å, 0 to 1 Zn at 1.88–2.26 Å, 0 to 1 Zr at 1.88–2.25 Å, 0 to 1 Si at 1.55–1.66 Å
Volume 500.3 Å³ per formula unit, formation energy -77.79 eV per formula unit

* * *

## Crystal structure (±0.03 eV/atom)

Sn2S3O12
Space group R-3 (No. 148), 102 atoms in the conventional cell
Cell: a = 8.452 Å, c = 22.620 Å
Sn ×6 at 0.3333 0.6667 0.8040
Sn ×6 at 0.6667 0.3333 0.6691
S ×18 at 0.6832 0.6731 0.7472
O ×18 at 0.1883 0.7424 0.9507
O ×18 at 0.7270 0.6990 0.8089
O ×18 at 0.4883 0.5934 0.7354
O ×18 at 0.7532 0.5579 0.7201
Volume 233.3 Å³ per formula unit, formation energy -1.560 eV/atom